Crystal structures (computed, ±5 kJ/mol per atom)

BaLa2Cl8
Space group I-4 (No. 82), 44 atoms in the conventional cell
Cell: a = 12.598 Å, c = 8.025 Å
Ba ×2 at 0.0000 0.0000 0.0000; neighbours 8 Cl at 3.12–3.14 Å
Ba ×2 at 0.5000 0.0000 0.7500; neighbours 8 Cl at 3.06–3.59 Å
La ×8 at 0.1363 0.7203 0.6847; neighbours 7 Cl at 2.65–2.94 Å
Cl ×8 at 0.9443 0.6332 0.5561; neighbours 2 La at 2.85–2.94 Å, 1 Ba at 3.06 Å
Cl ×8 at 0.9303 0.8789 0.3205; neighbours 1 La at 2.65 Å, 1 Ba at 3.12 Å
Cl ×8 at 0.2418 0.9671 0.0794; neighbours 2 La at 2.89–2.94 Å, 1 Ba at 3.14 Å
Cl ×8 at 0.1625 0.7282 0.3298; neighbours 2 La at 2.86 Å, 1 Ba at 3.59 Å
Volume 318.4 Å³ per formula unit, formation energy -2889 kJ/mol

RbVH24S2O20
Space group Pa-3 (No. 205), 192 atoms in the conventional cell
Cell: a = 12.224 Å
Rb ×4 at 0.0000 0.0000 0.5000; neighbours 12 O at 3.17–3.47 Å
V ×4 at 0.5000 0.5000 0.0000; neighbours 6 O at 1.99 Å
H ×24 at 0.2171 0.5088 0.2236; neighbours 1 O at 0.98 Å
H ×24 at 0.1799 0.6277 0.2126; neighbours 1 O at 0.97 Å
H ×24 at 0.4770 0.7124 0.9395; neighbours 1 O at 1.00 Å
H ×24 at 0.5253 0.7067 0.0626; neighbours 1 O at 0.99 Å
S ×8 at 0.1737 0.8263 0.3263; neighbours 4 O at 1.47 Å
O ×8 at 0.2435 0.7565 0.2565; neighbours 1 S at 1.48 Å
O ×24 at 0.0622 0.7805 0.3315; neighbours 1 S at 1.47 Å, 1 Rb at 3.47 Å
O ×24 at 0.1548 0.5530 0.2007; neighbours 2 H at 0.97 Å, 1 Rb at 3.17 Å
O ×24 at 0.5017 0.6627 0.9992; neighbours 2 H at 0.99 Å, 1 V at 1.99 Å
Volume 456.7 Å³ per formula unit, formation energy -6204 kJ/mol

Fe2P2NO11
Space group P2_1/c (No. 14), 64 atoms in the conventional cell
Cell: a = 10.317 Å, b = 9.925 Å, c = 11.402 Å, β = 122.54 °
Fe ×4 at 0.7683 0.7067 0.1423; neighbours 5 O at 1.86–2.11 Å
Fe ×4 at 0.4404 0.5635 0.8621; neighbours 5 O at 1.88–2.02 Å
P ×4 at 0.0894 0.5921 0.7636; neighbours 3 O at 1.46–1.49 Å
P ×4 at 0.6294 0.7969 0.8274; neighbours 4 O at 1.52–1.55 Å
N ×4 at 0.0201 0.6364 0.5430; neighbours 1 O at 1.14 Å
O ×4 at 0.7114 0.7696 0.2627; neighbours 1 P at 1.54 Å, 1 Fe at 1.87 Å
O ×4 at 0.7452 0.7977 0.9866; neighbours 1 P at 1.55 Å, 1 Fe at 1.89 Å
O ×4 at 0.9677 0.8253 0.2562; neighbours 1 P at 1.46 Å, 1 Fe at 2.11 Å
O ×4 at 0.9256 0.5570 0.2425; neighbours 1 P at 1.49 Å, 1 Fe at 2.04 Å
O ×4 at 0.4109 0.4431 0.7214; neighbours 1 P at 1.53 Å, 1 Fe at 1.89 Å
O ×4 at 0.2431 0.6521 0.8171; neighbours 1 P at 1.48 Å, 1 Fe at 2.01 Å
O ×4 at 0.4858 0.7184 0.7905; neighbours 1 P at 1.52 Å, 1 Fe at 1.91 Å
O ×4 at 0.9291 0.2317 0.9714; neighbours 1 N at 1.14 Å
O ×4 at 0.6130 0.5795 0.0450; neighbours 3 Fe at 1.86–2.02 Å
O ×4 at 0.3877 0.8919 0.9816; neighbours 1 O at 1.21 Å
O ×4 at 0.6973 0.0513 0.1273; neighbours 1 O at 1.21 Å
Volume 246.0 Å³ per formula unit, formation energy -2243 kJ/mol

Nd5B4O12
Space group P2_1/m (No. 11), 84 atoms in the conventional cell
Cell: a = 7.627 Å, b = 15.001 Å, c = 8.767 Å, β = 90.54 °
Nd ×2 at 0.1590 0.7500 0.9587; neighbours 8 O at 2.41–2.82 Å, 1 B at 2.66 Å
Nd ×2 at 0.3440 0.2500 0.4591; neighbours 8 O at 2.41–2.56 Å, 1 B at 2.67 Å
Nd ×4 at 0.4980 0.5990 0.8228; neighbours 7 O at 2.29–2.82 Å
Nd ×4 at 0.0009 0.4068 0.3283; neighbours 7 O at 2.30–2.64 Å
Nd ×4 at 0.1869 0.1293 0.8505; neighbours 9 O at 2.31–2.79 Å
Nd ×4 at 0.3366 0.8691 0.3246; neighbours 8 O at 2.34–2.94 Å, 1 B at 2.59 Å
B ×2 at 0.9781 0.7500 0.3745; neighbours 3 O at 1.38 Å
B ×2 at 0.5236 0.2500 0.8509; neighbours 3 O at 1.46–1.52 Å, 2 Nd at 2.59 Å
B ×2 at 0.3395 0.7500 0.6676; neighbours 3 O at 1.48 Å, 1 Nd at 2.67 Å
B ×2 at 0.1535 0.2500 0.1777; neighbours 3 O at 1.46–1.49 Å, 1 Nd at 2.66 Å
B ×4 at 0.3422 0.0383 0.5546; neighbours 3 O at 1.36–1.40 Å
B ×4 at 0.1492 0.9585 0.0570; neighbours 3 O at 1.37–1.39 Å
O ×4 at 0.2533 0.6695 0.7300; neighbours 1 B at 1.48 Å, 3 Nd at 2.29–2.45 Å
O ×4 at 0.2420 0.3313 0.2379; neighbours 1 B at 1.49 Å, 3 Nd at 2.31–2.41 Å
O ×4 at 0.3863 0.0379 0.7096; neighbours 1 B at 1.40 Å, 3 Nd at 2.40–2.55 Å
O ×4 at 0.0956 0.9545 0.2077; neighbours 1 B at 1.39 Å, 3 Nd at 2.45–2.54 Å
O ×4 at 0.4680 0.6665 0.0640; neighbours 1 B at 1.46 Å, 4 Nd at 2.36–2.82 Å
O ×4 at 0.0734 0.3301 0.5633; neighbours 1 B at 1.38 Å, 3 Nd at 2.42–2.72 Å
O ×2 at 0.3360 0.7500 0.4978; neighbours 1 B at 1.49 Å, 3 Nd at 2.34–2.47 Å
O ×2 at 0.1550 0.2500 0.0112; neighbours 1 B at 1.46 Å, 3 Nd at 2.31–2.41 Å
O ×2 at 0.0540 0.7500 0.2325; neighbours 1 B at 1.38 Å, 5 Nd at 2.54–2.91 Å
O ×2 at 0.3671 0.2500 0.7419; neighbours 1 B at 1.52 Å, 5 Nd at 2.47–2.94 Å
O ×4 at 0.2040 0.5098 0.4990; neighbours 1 B at 1.36 Å, 3 Nd at 2.52–2.64 Å
O ×4 at 0.2901 0.4915 0.0131; neighbours 1 B at 1.37 Å, 3 Nd at 2.43–2.82 Å
O ×4 at 0.0563 0.5960 0.9590; neighbours 1 B at 1.38 Å, 3 Nd at 2.44–2.56 Å
O ×4 at 0.4437 0.4054 0.4679; neighbours 1 B at 1.38 Å, 3 Nd at 2.45–2.59 Å
Volume 250.8 Å³ per formula unit, formation energy -6419 kJ/mol